# Crystal structure (calculated, from a machine-learned potential, ±0.04 eV/atom)

Ba2DyUO6
Space group Fm-3m (No. 225), 40 atoms in the conventional cell
Cell: a = 8.723 Å
Ba ×8 at 0.2500 0.7500 0.2500; neighbours 12 O at 3.08 Å
Dy ×4 at 0.0000 0.5000 0.5000; neighbours 6 O at 2.23 Å
U ×4 at 0.5000 0.5000 0.5000; neighbours 6 O at 2.13 Å
O ×24 at 0.7447 0.5000 0.5000; neighbours 1 U at 2.13 Å, 1 Dy at 2.23 Å, 4 Ba at 3.08 Å
Volume 165.9 Å³ per formula unit, formation energy -3.586 eV/atom